# Crystal structures (calculated, ±5 kJ/mol per atom)

### Na3Al2In2P3S3O24
Space group P1 (No. 1), 111 atoms in the conventional cell
Cell: a = 8.431 Å, b = 8.436 Å, c = 21.901 Å, α = 90.09 °, β = 90.36 °, γ = 119.83 °
Na: neighbours 6 to 8 O at 2.20–3.01 Å
Al: neighbours 6 O at 1.75–2.20 Å
In: neighbours 6 O at 2.03–2.32 Å
P: neighbours 4 O at 1.50–1.55 Å
S: neighbours 4 O at 1.45–1.48 Å
O: neighbours 0 to 1 P at 1.50–1.55 Å, 0 to 1 Al at 1.75–2.20 Å, 0 to 2 Na at 2.20–3.01 Å, 0 to 1 S at 1.45–1.48 Å, 0 to 1 In at 2.03–2.32 Å
Volume 450.5 Å³ per formula unit, formation energy -8279 kJ/mol

### Nd3Cu3Bi4
Space group I-43d (No. 220), 40 atoms in the conventional cell
Cell: a = 9.816 Å
Nd ×12 at 0.5000 0.7500 0.3750; neighbours 4 Cu at 3.01 Å, 8 Bi at 3.37–3.42 Å, 8 Nd at 4.59 Å
Cu ×12 at 0.0000 0.2500 0.3750; neighbours 4 Bi at 2.73 Å, 4 Nd at 3.01 Å
Bi ×16 at 0.1690 0.1690 0.1690; neighbours 3 Cu at 2.73 Å, 6 Nd at 3.37–3.42 Å, 3 Bi at 3.68 Å
Volume 236.5 Å³ per formula unit, formation energy -742 kJ/mol
Same arrangement of atoms: Sm3Ni3Bi4, U3Ni3Bi4

### Li9Cr6Ti7O30
Space group P1 (No. 1), 52 atoms in the conventional cell
Cell: a = 4.981 Å, b = 4.986 Å, c = 22.922 Å, α = 89.82 °, β = 89.93 °, γ = 60.15 °
Li ×1 at 0.0075 0.0022 0.9152; neighbours 6 O at 1.98–2.31 Å
Li ×1 at 0.0034 0.0019 0.0812; neighbours 6 O at 2.05–2.20 Å
Li ×1 at 0.6488 0.6687 0.8410; neighbours 3 O at 1.87–1.90 Å
Li ×1 at 0.3355 0.3332 0.5392; neighbours 3 O at 1.90–1.93 Å
Li ×1 at 0.9967 0.9939 0.6234; neighbours 6 O at 2.00–2.36 Å
Li ×1 at 0.6699 0.6773 0.4719; neighbours 6 O at 1.93–2.39 Å
Li ×1 at 0.3377 0.3337 0.1487; neighbours 3 O at 1.89 Å
Li ×1 at 0.6699 0.6665 0.2081; neighbours 6 O at 1.93–2.07 Å
Li ×1 at 0.0067 0.9952 0.3807; neighbours 6 O at 2.00–2.35 Å
Ti ×1 at 0.6629 0.6615 0.7107; neighbours 6 O at 1.85–2.06 Å, 1 Cr at 2.79 Å
Ti ×1 at 0.3308 0.3259 0.6912; neighbours 6 O at 1.87–2.08 Å
Ti ×1 at 0.6676 0.6711 0.9799; neighbours 6 O at 1.84–2.09 Å
Ti ×1 at 0.3377 0.3322 0.2882; neighbours 6 O at 1.85–2.09 Å
Ti ×1 at 0.6725 0.6659 0.3170; neighbours 6 O at 1.83–2.17 Å
Ti ×1 at 0.3357 0.3367 0.0059; neighbours 6 O at 1.85–2.07 Å
Ti ×1 at 0.6707 0.6677 0.1067; neighbours 6 O at 1.85–2.09 Å
Cr ×1 at 0.9974 0.9946 0.5013; neighbours 6 O at 1.84–1.96 Å
Cr ×1 at 0.9979 0.9943 0.7920; neighbours 6 O at 1.95–2.01 Å
Cr ×1 at 0.3263 0.3339 0.8780; neighbours 6 O at 1.72–2.14 Å
Cr ×1 at 0.3426 0.3316 0.4147; neighbours 6 O at 1.75–2.07 Å
Cr ×1 at 0.6683 0.6570 0.5889; neighbours 6 O at 1.77–2.06 Å, 1 Ti at 2.79 Å
Cr ×1 at 0.0040 0.0001 0.2023; neighbours 6 O at 1.97–2.07 Å
O ×1 at 0.9981 0.3245 0.7451; neighbours 2 Ti at 1.85–2.07 Å, 1 Cr at 1.96 Å
O ×1 at 0.3349 0.7145 0.1493; neighbours 1 Ti at 1.85 Å, 3 Li at 1.89–2.20 Å, 1 Cr at 1.97 Å
O ×1 at 0.3340 0.7166 0.5502; neighbours 2 Cr at 1.78–1.92 Å, 3 Li at 1.93–2.39 Å
O ×1 at 0.0241 0.3686 0.9439; neighbours 2 Ti at 1.86–2.05 Å, 1 Li at 1.98 Å, 1 Cr at 2.08 Å
O ×1 at 0.0249 0.3689 0.3522; neighbours 2 Ti at 1.83–2.08 Å, 1 Li at 2.02 Å, 1 Cr at 2.07 Å
O ×1 at 0.2842 0.0588 0.4530; neighbours 2 Cr at 1.76–1.95 Å, 2 Li at 1.96–2.28 Å
O ×1 at 0.2727 0.0391 0.8468; neighbours 2 Cr at 1.77–1.95 Å, 2 Li at 1.87–2.12 Å
O ×1 at 0.6198 0.3850 0.6492; neighbours 2 Ti at 1.87–2.06 Å, 1 Li at 2.01 Å, 1 Cr at 2.03 Å
O ×1 at 0.6397 0.3853 0.0430; neighbours 3 Ti at 1.86–2.09 Å, 1 Li at 2.06 Å
O ×1 at 0.3469 0.9901 0.2545; neighbours 2 Ti at 1.85–2.16 Å, 1 Li at 1.94 Å, 1 Cr at 2.07 Å
O ×1 at 0.6711 0.3411 0.2544; neighbours 2 Ti at 1.85–2.17 Å, 1 Li at 1.93 Å, 1 Cr at 2.07 Å
O ×1 at 0.0323 0.6578 0.8452; neighbours 2 Cr at 1.72–2.01 Å, 2 Li at 1.89–2.31 Å
O ×1 at 0.3864 0.9825 0.0429; neighbours 3 Ti at 1.86–2.09 Å, 1 Li at 2.06 Å
O ×1 at 0.0427 0.6845 0.4517; neighbours 2 Cr at 1.84 Å, 2 Li at 1.93–2.19 Å
O ×1 at 0.3893 0.9803 0.6494; neighbours 2 Ti at 1.87–2.05 Å, 1 Li at 2.01 Å, 1 Cr at 2.06 Å
O ×1 at 0.6162 0.0179 0.3526; neighbours 2 Ti at 1.83–2.09 Å, 1 Li at 2.00 Å, 1 Cr at 2.05 Å
O ×1 at 0.6125 0.0252 0.9429; neighbours 2 Ti at 1.85–2.07 Å, 1 Li at 2.02 Å, 1 Cr at 2.10 Å
O ×1 at 0.9508 0.3400 0.5485; neighbours 2 Cr at 1.77–1.95 Å, 3 Li at 1.91–2.36 Å
O ×1 at 0.9589 0.3320 0.1493; neighbours 1 Ti at 1.85 Å, 3 Li at 1.89–2.20 Å, 1 Cr at 1.97 Å
O ×1 at 0.3267 0.6614 0.7454; neighbours 2 Ti at 1.85–2.08 Å, 1 Cr at 1.97 Å
O ×1 at 0.3709 0.6154 0.9430; neighbours 2 Ti at 1.84–2.07 Å, 1 Li at 1.98 Å, 1 Cr at 2.14 Å
O ×1 at 0.6616 0.9969 0.7452; neighbours 2 Ti at 1.85–2.06 Å, 1 Cr at 1.99 Å
O ×1 at 0.7151 0.9555 0.5476; neighbours 2 Cr at 1.85–1.87 Å, 3 Li at 1.90–2.31 Å
O ×1 at 0.3730 0.6082 0.3519; neighbours 2 Ti at 1.84–2.08 Å, 1 Li at 2.00 Å, 1 Cr at 2.05 Å
O ×1 at 0.7177 0.9559 0.1493; neighbours 1 Ti at 1.85 Å, 3 Li at 1.89–2.20 Å, 1 Cr at 1.97 Å
O ×1 at 0.9789 0.6207 0.6494; neighbours 2 Ti at 1.89–2.04 Å, 1 Li at 2.00 Å, 1 Cr at 2.02 Å
O ×1 at 0.6551 0.2848 0.8437; neighbours 2 Cr at 1.72–1.99 Å, 2 Li at 1.90–2.30 Å
O ×1 at 0.9843 0.6398 0.0430; neighbours 3 Ti at 1.85–2.09 Å, 1 Li at 2.05 Å
O ×1 at 0.6587 0.3047 0.4535; neighbours 2 Cr at 1.75–1.96 Å, 2 Li at 1.93–2.35 Å
O ×1 at 0.9948 0.6657 0.2545; neighbours 2 Ti at 1.86–2.15 Å, 1 Li at 1.94 Å, 1 Cr at 2.07 Å
Volume 493.7 Å³ per formula unit, formation energy -13084 kJ/mol

### SmNi4P2
Space group Pnnm (No. 58), 42 atoms in the conventional cell
Cell: a = 10.644 Å, b = 14.080 Å, c = 3.708 Å
Sm ×4 at 0.8787 0.2764 0.0000; neighbours 7 P at 2.87–3.71 Å, 11 Ni at 2.94–3.35 Å, 3 Sm at 3.71–4.10 Å
Sm ×2 at 0.0000 0.0000 0.0000; neighbours 6 P at 2.85–2.89 Å, 10 Ni at 2.96–3.20 Å, 4 Sm at 3.71–4.10 Å
Ni ×4 at 0.2466 0.4139 0.5000; neighbours 3 P at 2.18–2.27 Å, 7 Ni at 2.56–2.69 Å, 2 Sm at 2.96–3.03 Å
Ni ×4 at 0.5973 0.9410 0.0000; neighbours 2 P at 2.24–2.30 Å, 8 Ni at 2.55–2.67 Å, 2 Sm at 2.98 Å
Ni ×4 at 0.9266 0.5636 0.0000; neighbours 2 P at 2.30 Å, 9 Ni at 2.38–2.63 Å, 1 Sm at 3.06 Å
Ni ×4 at 0.3200 0.7849 0.5000; neighbours 4 P at 2.22–2.37 Å, 5 Ni at 2.42–2.69 Å, 3 Sm at 2.94–3.21 Å
Ni ×4 at 0.0703 0.1777 0.5000; neighbours 4 P at 2.29–2.46 Å, 3 Ni at 2.57–2.66 Å, 5 Sm at 3.09–3.35 Å
Ni ×4 at 0.7750 0.9625 0.5000; neighbours 3 P at 2.26–2.38 Å, 6 Ni at 2.56–2.67 Å, 3 Sm at 3.07 Å
P ×4 at 0.2071 0.1288 0.0000; neighbours 6 Ni at 2.22–2.46 Å, 3 Sm at 2.85–2.92 Å
P ×4 at 0.6379 0.6181 0.0000; neighbours 5 Ni at 2.27–2.38 Å, 4 Sm at 2.89 Å
P ×4 at 0.4340 0.8404 0.0000; neighbours 7 Ni at 2.18–2.35 Å, 3 Sm at 2.87–3.71 Å
Volume 92.6 Å³ per formula unit, formation energy -580 kJ/mol